## Relaxed crystal structures (calculated, ±0.03 eV/atom)

NaAlSiO5
Space group P1 (No. 1), 8 atoms in the conventional cell
Cell: a = 5.018 Å, b = 5.062 Å, c = 5.084 Å, α = 89.39 °, β = 61.77 °, γ = 61.93 °
Na ×1 at 0.0247 0.4709 0.5003; neighbours 6 O at 2.38–2.88 Å
Al ×1 at 0.5040 0.7480 0.2607; neighbours 4 O at 1.73 Å
Si ×1 at 0.0034 0.0012 0.0119; neighbours 4 O at 1.62 Å
O ×1 at 0.1947 0.8340 0.6506; neighbours 1 Si at 1.62 Å, 1 Al at 1.73 Å, 1 Na at 2.61 Å
O ×1 at 0.2869 0.9877 0.0911; neighbours 1 Si at 1.63 Å, 1 Al at 1.74 Å, 1 Na at 2.56 Å
O ×1 at 0.6954 0.3595 0.0945; neighbours 1 Si at 1.62 Å, 1 Al at 1.73 Å, 2 Na at 2.75–2.88 Å
O ×1 at 0.8309 0.8136 0.2197; neighbours 1 Si at 1.63 Å, 1 Al at 1.74 Å, 1 Na at 2.38 Å
O ×1 at 0.4600 0.2850 0.6712; neighbours 1 Na at 2.50 Å
Volume 96.6 Å³ per formula unit, formation energy −2.385 eV/atom

Na2Al2Si3O12
Space group Fdd2 (No. 43), 152 atoms in the conventional cell
Cell: a = 17.856 Å, b = 18.051 Å, c = 6.610 Å
Na ×16 at 0.5368 0.7295 0.5930; neighbours 5 O at 2.29–2.56 Å
Al ×16 at 0.7187 0.6534 0.6294; neighbours 4 O at 1.72–1.76 Å
Si ×8 at 0.7500 0.7500 0.2483; neighbours 4 O at 1.60–1.63 Å
Si ×16 at 0.5983 0.5358 0.6292; neighbours 4 O at 1.61–1.63 Å
O ×16 at 0.6630 0.5879 0.1316; neighbours 1 Na at 2.56 Å
O ×16 at 0.6858 0.5613 0.6356; neighbours 1 Si at 1.63 Å, 1 Al at 1.76 Å, 2 Na at 2.38–2.48 Å
O ×16 at 0.7391 0.6768 0.3827; neighbours 1 Si at 1.60 Å, 1 Al at 1.72 Å
O ×16 at 0.5733 0.5120 0.8551; neighbours 2 Si at 1.62 Å
O ×16 at 0.6546 0.7161 0.7274; neighbours 1 Si at 1.61 Å, 1 Al at 1.74 Å, 1 Na at 2.29 Å
O ×16 at 0.5462 0.6019 0.5418; neighbours 1 Si at 1.62 Å, 1 Al at 1.75 Å, 1 Na at 2.34 Å
Volume 266.3 Å³ per formula unit, formation energy −2.520 eV/atom

NaAlSiO4
Space group P2_1 (No. 4), 56 atoms in the conventional cell
Cell: a = 9.857 Å, b = 8.339 Å, c = 9.973 Å, β = 119.26 °
Na ×2 at 0.4339 0.2534 0.9941; neighbours 6 O at 2.38–3.04 Å
Na ×2 at 0.5665 0.2548 0.5500; neighbours 8 O at 2.39–3.01 Å
Na ×2 at 0.0062 0.2489 0.4432; neighbours 7 O at 2.42–2.97 Å
Na ×2 at 0.0015 0.2499 0.0696; neighbours 4 O at 2.34–2.90 Å
Al ×2 at 0.3457 0.4446 0.6564; neighbours 4 O at 1.74 Å
Al ×2 at 0.7532 0.4458 0.1003; neighbours 4 O at 1.73–1.75 Å
Al ×2 at 0.3237 0.4359 0.2341; neighbours 4 O at 1.73–1.75 Å
Al ×2 at 0.9091 0.4375 0.6690; neighbours 4 O at 1.74 Å
Si ×2 at 0.7535 0.0623 0.1011; neighbours 4 O at 1.61–1.63 Å
Si ×2 at 0.3227 0.0704 0.2332; neighbours 4 O at 1.61 Å
Si ×2 at 0.9083 0.0651 0.6664; neighbours 4 O at 1.62 Å
Si ×2 at 0.3452 0.0584 0.6564; neighbours 4 O at 1.62 Å
O ×2 at 0.6983 0.2461 0.0507; neighbours 1 Si at 1.62 Å, 1 Al at 1.75 Å, 2 Na at 2.38–2.90 Å
O ×2 at 0.2643 0.2451 0.2565; neighbours 1 Si at 1.62 Å, 1 Al at 1.75 Å, 2 Na at 2.34–2.99 Å
O ×2 at 0.9750 0.2434 0.6690; neighbours 1 Si at 1.62 Å, 1 Al at 1.74 Å, 1 Na at 2.42 Å
O ×2 at 0.6536 0.9815 0.1716; neighbours 1 Si at 1.61 Å, 1 Al at 1.74 Å, 2 Na at 2.39–3.04 Å
O ×2 at 0.5063 0.0503 0.3537; neighbours 1 Si at 1.62 Å, 1 Al at 1.75 Å, 2 Na at 2.44–2.86 Å
O ×2 at 0.8372 0.9940 0.4937; neighbours 1 Si at 1.62 Å, 1 Al at 1.74 Å, 2 Na at 2.45–2.89 Å
O ×2 at 0.6499 0.5309 0.1806; neighbours 1 Si at 1.62 Å, 1 Al at 1.73 Å, 1 Na at 2.40 Å
O ×2 at 0.5236 0.4495 0.3534; neighbours 1 Si at 1.62 Å, 1 Al at 1.74 Å, 2 Na at 2.42–3.01 Å
O ×2 at 0.8253 0.5120 0.4820; neighbours 1 Si at 1.62 Å, 1 Al at 1.74 Å, 2 Na at 2.45–2.97 Å
O ×2 at 0.7081 0.5622 0.9408; neighbours 1 Si at 1.61 Å, 1 Al at 1.73 Å, 1 Na at 2.41 Å
O ×2 at 0.2239 0.5753 0.2826; neighbours 1 Si at 1.62 Å, 1 Al at 1.74 Å, 1 Na at 2.43 Å
O ×2 at 0.0608 0.5705 0.7779; neighbours 1 Si at 1.63 Å, 1 Al at 1.75 Å, 2 Na at 2.42–2.47 Å
O ×2 at 0.7274 0.9534 0.9574; neighbours 1 Si at 1.61 Å, 1 Al at 1.73 Å, 1 Na at 2.51 Å
O ×2 at 0.2219 0.9344 0.2611; neighbours 1 Si at 1.62 Å, 1 Al at 1.74 Å, 1 Na at 2.51 Å
O ×2 at 0.0451 0.9430 0.7802; neighbours 1 Si at 1.63 Å, 1 Al at 1.75 Å, 2 Na at 2.39–2.60 Å
O ×2 at 0.6147 0.7440 0.3559; neighbours 1 Si at 1.62 Å, 1 Al at 1.74 Å, 1 Na at 2.39 Å
Volume 89.4 Å³ per formula unit, formation energy −3.125 eV/atom